## Crystal structures (calculated, ±3 kJ/mol per atom)

### Li10SiP2S12
Space group P4_2mc (No. 105), 50 atoms in the conventional cell
Cell: a = 8.671 Å, c = 12.394 Å
Li ×8 at 0.2355 0.2718 0.2977
Li ×2 at 0.0000 0.0000 0.9372
Li ×2 at 0.5000 0.5000 0.5473
Li ×8 at 0.2560 0.7181 0.0411
Si ×2 at 0.5000 0.5000 0.7995
P ×2 at 0.0000 0.0000 0.6836
P ×2 at 0.0000 0.5000 0.5018
S ×4 at 0.0000 0.6944 0.4087
S ×4 at 0.5000 0.1902 0.0970
S ×4 at 0.0000 0.8033 0.0910
S ×4 at 0.5000 0.2976 0.3987
S ×4 at 0.0000 0.1941 0.7749
S ×4 at 0.5000 0.7007 0.7010
Volume 465.9 Å³ per formula unit, formation energy -2815 kJ/mol

### LiZnPS4
Space group I-4 (No. 82), 14 atoms in the conventional cell
Cell: a = 5.718 Å, c = 8.924 Å
Li ×2 at 0.0000 0.0000 0.5000
Zn ×2 at 0.5000 0.5000 0.5000
P ×2 at 0.0000 0.5000 0.7500
S ×8 at 0.7853 0.7229 0.8645
Volume 145.9 Å³ per formula unit, formation energy -553 kJ/mol

### Li10ZnP4S16
Space group Pc (No. 7), 62 atoms in the conventional cell
Cell: a = 12.169 Å, b = 7.752 Å, c = 17.674 Å, β = 133.49 °
Li ×2 at 0.6605 0.7374 0.1540
Li ×2 at 0.1472 0.7430 0.1548
Li ×2 at 0.1477 0.7349 0.6536
Li ×2 at 0.6646 0.7391 0.6540
Li ×2 at 0.0880 0.7408 0.3381
Li ×2 at 0.5960 0.7465 0.3465
Li ×2 at 0.0895 0.7682 0.8375
Li ×2 at 0.3345 0.5123 0.0747
Li ×2 at 0.9353 0.9908 0.4276
Li ×2 at 0.4266 0.9899 0.4221
Zn ×2 at 0.6003 0.7496 0.8482
P ×2 at 0.9111 0.4903 0.4106
P ×2 at 0.4153 0.4986 0.4115
P ×2 at 0.8413 0.9937 0.0929
P ×2 at 0.3446 0.0043 0.0951
S ×2 at 0.6229 0.5007 0.0545
S ×2 at 0.1199 0.5062 0.0588
S ×2 at 0.2397 0.4867 0.4035
S ×2 at 0.7505 0.4954 0.4189
S ×2 at 0.8887 0.7086 0.3366
S ×2 at 0.3863 0.7120 0.3316
S ×2 at 0.3923 0.7225 0.8338
S ×2 at 0.8906 0.7272 0.8371
S ×2 at 0.9563 0.7721 0.1576
S ×2 at 0.4763 0.7902 0.1671
S ×2 at 0.4772 0.7750 0.6687
S ×2 at 0.9575 0.7841 0.6564
S ×2 at 0.6729 0.9970 0.0929
S ×2 at 0.1856 0.0046 0.1030
S ×2 at 0.2479 0.9854 0.4448
S ×2 at 0.7420 0.0008 0.4377
Volume 604.8 Å³ per formula unit, formation energy -3085 kJ/mol

### Li4ZnP2S8
Space group P1 (No. 1), 15 atoms in the conventional cell
Cell: a = 5.688 Å, b = 6.139 Å, c = 10.051 Å, α = 79.96 °, β = 74.06 °, γ = 62.58 °
Li ×1 at 0.2338 0.2687 0.2394
Li ×1 at 0.5018 0.4866 0.5096
Li ×1 at 0.9934 0.0179 0.9931
Li ×1 at 0.8707 0.8843 0.3571
Zn ×1 at 0.7650 0.7328 0.7603
P ×1 at 0.1400 0.1169 0.6240
P ×1 at 0.6125 0.6292 0.1284
S ×1 at 0.2395 0.9223 0.1672
S ×1 at 0.7592 0.3943 0.6829
S ×1 at 0.3139 0.0422 0.7883
S ×1 at 0.7776 0.5583 0.2980
S ×1 at 0.3789 0.1978 0.4525
S ×1 at 0.8916 0.6926 0.9661
S ×1 at 0.0733 0.8354 0.5782
S ×1 at 0.5738 0.3457 0.0801
Volume 299.1 Å³ per formula unit, formation energy -1386 kJ/mol

### Li10ZnP4S16
Space group P1 (No. 1), 31 atoms in the conventional cell
Cell: a = 6.429 Å, b = 7.648 Å, c = 12.203 Å, α = 89.84 °, β = 89.92 °, γ = 89.36 °
Li ×1 at 0.3144 0.2374 0.9972
Li ×1 at 0.6887 0.2521 0.7496
Li ×1 at 0.6783 0.2608 0.2474
Li ×1 at 0.6839 0.7452 0.7459
Li ×1 at 0.6711 0.7484 0.2561
Li ×1 at 0.3167 0.7496 0.0034
Li ×1 at 0.1549 0.9842 0.7512
Li ×1 at 0.1517 0.9776 0.2611
Li ×1 at 0.8561 0.5372 0.5048
Li ×1 at 0.8557 0.4999 0.0045
Zn ×1 at 0.3068 0.2518 0.5027
P ×1 at 0.8154 0.0113 0.4979
P ×1 at 0.8211 0.9973 0.0017
P ×1 at 0.1861 0.4924 0.7478
P ×1 at 0.1773 0.5001 0.2556
S ×1 at 0.1198 0.0007 0.5508
S ×1 at 0.1184 0.9960 0.0594
S ×1 at 0.8161 0.9945 0.8342
S ×1 at 0.8083 0.0083 0.3310
S ×1 at 0.6709 0.2405 0.5514
S ×1 at 0.6718 0.2196 0.0528
S ×1 at 0.3287 0.2682 0.8002
S ×1 at 0.3194 0.2687 0.3087
S ×1 at 0.2079 0.5192 0.5801
S ×1 at 0.1958 0.4933 0.0884
S ×1 at 0.8860 0.4973 0.8017
S ×1 at 0.8759 0.5000 0.3070
S ×1 at 0.3330 0.7062 0.8092
S ×1 at 0.3237 0.7032 0.3231
S ×1 at 0.6564 0.8051 0.5540
S ×1 at 0.6734 0.7802 0.0585
Volume 599.9 Å³ per formula unit, formation energy -3094 kJ/mol

### Li10ZnP4S16
Space group Pc (No. 7), 62 atoms in the conventional cell
Cell: a = 12.218 Å, b = 7.769 Å, c = 17.670 Å, β = 133.69 °
Li ×2 at 0.3401 0.7549 0.8383
Li ×2 at 0.8472 0.7459 0.8481
Li ×2 at 0.8521 0.7517 0.3511
Li ×2 at 0.3441 0.7535 0.3393
Li ×2 at 0.3965 0.7512 0.6538
Li ×2 at 0.9116 0.7423 0.6568
Li ×2 at 0.3999 0.7251 0.1548
Li ×2 at 0.6756 0.0058 0.9198
Li ×2 at 0.1811 0.9889 0.9272
Li ×2 at 0.5863 0.5111 0.5786
Zn ×2 at 0.9086 0.7416 0.1541
P ×2 at 0.0958 0.0081 0.5924
P ×2 at 0.5945 0.0026 0.5912
P ×2 at 0.6587 0.5073 0.9105
P ×2 at 0.1565 0.4976 0.9080
S ×2 at 0.4964 0.9986 0.9405
S ×2 at 0.9929 0.9944 0.9394
S ×2 at 0.4383 0.0122 0.6014
S ×2 at 0.9247 0.0028 0.5939
S ×2 at 0.2074 0.7852 0.6586
S ×2 at 0.7267 0.7903 0.6672
S ×2 at 0.7255 0.7761 0.1652
S ×2 at 0.2097 0.7705 0.1591
S ×2 at 0.6375 0.7220 0.8349
S ×2 at 0.1432 0.7127 0.8358
S ×2 at 0.1393 0.7234 0.3327
S ×2 at 0.6422 0.7088 0.3371
S ×2 at 0.4893 0.5034 0.9076
S ×2 at 0.9977 0.4972 0.9125
S ×2 at 0.3677 0.5146 0.5556
S ×2 at 0.8717 0.4970 0.5590
Volume 606.4 Å³ per formula unit, formation energy -3084 kJ/mol

* * *

## Coordination of P by S alone, 733 crystal sites

neighbours  share
3           4%
4           96%

* * *

## P–S compounds (±3 kJ/mol per atom of the compound)

compound  S per P  formation energy per P (kJ/mol)  formation energy per S (kJ/mol)
P4S3      0.75     -27                              -35
PS        1.00     -34                              -34
P4S5      1.25     -43                              -35
P2S3      1.50     -51                              -34
P4S7      1.75     -60                              -34
P4S9      2.25     -65                              -29
P2S5      2.50     -68                              -27
P2S7      3.50     -76                              -22

P4S3 + S → 4 PS: -30 ± 30 kJ/mol, or -30 per S
P4S5 + S → 2 P2S3: -31 ± 30 kJ/mol, or -31 per S
2 P2S3 + S → P4S7: -36 ± 40 kJ/mol, or -36 per S
P4S9 + S -> 2 P2S5: -10 ± 50 kJ/mol, or -10 per S
P2S5 + 2 S -> P2S7: -17 ± 30 kJ/mol, or -9 per S

* * *

## P4S9 polymorphs (±8 kJ/mol)

1) Ia-3, 312.6 Å³ per formula unit, energy above the lowest 1.6 kJ/mol
   P: 3 to 4 S at 1.92–2.11 Å
   S: 1 to 2 P at 1.92–2.11 Å

2) P2_1/c, 318.0 Å³ per formula unit, energy above the lowest 0.0 kJ/mol
   P: 3 to 4 S at 1.91–2.12 Å
   S: 1 to 2 P at 1.91–2.12 Å